Mg2Mn3TS8 (R-3m), T = Cr, Mo and W (calculated, from a machine-learned potential, ±3 kJ/mol per atom)

compound    a (Å)  c (Å)   volume per formula unit (Å³)  formation energy from the elements (kJ/mol)
Mg2Mn3CrS8  7.213  17.720  266.2                         -1420
Mg2Mn3MoS8  7.262  18.101  275.6                         -1327
Mg2Mn3WS8   7.284  18.316  280.5                         -1323

---

Mg2LuR3S8 (R-3m), R = Ti, V, Cr and Mn

| compound | a (Å) | c (Å) | volume per formula unit (Å³) | R–S distance (Å) | energy of formation (kJ/mol) |
| --- | --- | --- | --- | --- | --- |
| Mg2LuTi3S8 | 7.346 | 18.490 | 288.0 | 2.50 | -2277 |
| Mg2LuV3S8 | 7.305 | 18.166 | 279.9 | 2.45 | -1938 |
| Mg2LuCr3S8 | 7.262 | 18.053 | 274.8 | 2.42 | -1869 |
| Mg2LuMn3S8 | 7.337 | 18.196 | 282.8 | 2.44 | -1724 |

---

Mg2MTm (Fm-3m), M = Pr, Nd, Pm, Sm and Lu (±0.05 eV/atom)

compound  a (Å)  energy of formation (eV/atom)
Mg2PrTm   7.606  -0.103
Mg2NdTm   7.588  -0.102
Mg2PmTm   7.568  -0.102
Mg2SmTm   7.558  -0.097
Mg2LuTm   7.441  -0.071